Polymorphs of NaMg14CO16 (computed, machine-learned potential, ±20 kJ/mol)

1) Cm, 300.5 Å³ per formula unit, energy above the lowest 0.0 kJ/mol; a = 12.034 Å, b = 11.934 Å, c = 4.186 Å, β = 90.6 °
   Na: 6 O at 2.09–2.29 Å
   Mg: 6 O at 1.94–2.55 Å
   C: 3 O at 1.37–1.41 Å
   O: 4 to 6 Mg at 1.94–2.55 Å, 0 to 2 Na at 2.09–2.29 Å, 0 to 1 C at 1.37–1.41 Å
2) Pm, 300.2 Å³ per formula unit, energy above the lowest 57.7 kJ/mol; a = 4.188 Å, b = 8.598 Å, c = 8.336 Å, β = 90.4 °
   Na: 6 O at 2.09–2.53 Å
   Mg: 6 O at 1.93–2.33 Å
   C: 2 O at 1.28–1.31 Å
   O: 4 to 6 Mg at 1.93–2.33 Å, 0 to 2 Na at 2.09–2.53 Å, 0 to 1 C at 1.28–1.31 Å

* * *

Polymorphs of NaMg14Cd (±2 kcal/mol)

A) Amm2, 365.5 Å³ per formula unit, relative energy 0.0 kcal/mol; a = 10.350 Å, b = 6.389 Å, c = 11.054 Å
   Na: 10 Mg at 3.17–3.23 Å, 2 Cd at 3.19 Å
   Mg: 8 to 12 Mg at 3.13–3.25 Å, 0 to 2 Cd at 3.14–3.23 Å, 0 to 2 Na at 3.17–3.23 Å
   Cd: 10 Mg at 3.14–3.23 Å, 2 Na at 3.19 Å
B) P-6m2, 365.6 Å³ per formula unit, relative energy 1.7 kcal/mol; a = 6.385 Å, c = 10.357 Å
   Na: 12 Mg at 3.19–3.24 Å
   Mg: 10 to 12 Mg at 3.13–3.24 Å, 0 to 2 Na at 3.19–3.24 Å, 0 to 2 Cd at 3.12–3.19 Å
   Cd: 12 Mg at 3.12–3.19 Å

* * *

Polymorphs of NaMg14Ce (±7 meV/atom)

A) Amm2, 390.4 Å³ per formula unit, energy above the lowest 22 meV/atom
   Na: 10 Mg at 3.20–3.39 Å, 2 Ce at 3.25 Å
   Ce: 2 Na at 3.25 Å, 10 Mg at 3.27–3.32 Å
   Mg: 8 to 12 Mg at 3.12–3.38 Å, 0 to 2 Na at 3.20–3.39 Å, 0 to 2 Ce at 3.27–3.32 Å

B) P-6m2, 391.3 Å³ per formula unit, energy above the lowest 0 meV/atom
   Na: 12 Mg at 3.21–3.30 Å
   Ce: 12 Mg at 3.25–3.30 Å
   Mg: 10 to 12 Mg at 3.14–3.45 Å, 0 to 2 Ce at 3.25–3.30 Å, 0 to 2 Na at 3.21–3.30 Å

* * *

Polymorphs of NaMg14CeO16

1) Pmmm, 321.3 Å³ per formula unit, relative energy 9 meV/atom
   Na: 6 O at 2.10–2.29 Å
   Ce: 6 O at 2.16–2.31 Å
   Mg: 6 O at 1.97–2.36 Å
   O: 4 to 6 Mg at 1.97–2.36 Å, 0 to 2 Ce at 2.16–2.31 Å, 0 to 2 Na at 2.10–2.29 Å
2) P4/mmm, 320.5 Å³ per formula unit, relative energy 0 meV/atom
   Na: 6 O at 2.17–2.25 Å
   Ce: 6 O at 2.17–2.29 Å
   Mg: 6 O at 1.98–2.32 Å
   O: 4 to 6 Mg at 1.98–2.32 Å, 0 to 2 Ce at 2.17–2.29 Å, 0 to 2 Na at 2.17–2.25 Å

* * *

Polymorphs of NaMg14Co (±2 kcal/mol)

a) Amm2, 350.7 Å³ per formula unit, relative energy 2.8 kcal/mol; a = 10.074 Å, b = 6.378 Å, c = 10.917 Å
   Na: 10 Mg at 3.07–3.19 Å, 2 Co at 3.19 Å
   Mg: 8 to 12 Mg at 3.03–3.31 Å, 0 to 2 Co at 2.97–3.25 Å, 0 to 2 Na at 3.07–3.19 Å
   Co: 10 Mg at 2.97–3.25 Å, 2 Na at 3.19 Å

b) P-6m2, 350.3 Å³ per formula unit, relative energy 0.0 kcal/mol; a = 6.323 Å, c = 10.119 Å
   Na: 12 Mg at 3.16–3.23 Å
   Mg: 10 to 12 Mg at 3.01–3.27 Å, 0 to 2 Co at 2.95–3.16 Å, 0 to 2 Na at 3.16–3.23 Å
   Co: 12 Mg at 2.95–3.16 Å

* * *

Polymorphs of NaMg14Fe (±7 meV/atom)

a) P-6m2, 354.2 Å³ per formula unit, energy above the lowest 0 meV/atom; a = 6.341 Å, c = 10.172 Å
   Na: 12 Mg at 3.17–3.23 Å
   Mg: 10 to 12 Mg at 3.04–3.25 Å, 0 to 2 Fe at 3.00–3.17 Å, 0 to 2 Na at 3.17–3.23 Å
   Fe: 12 Mg at 3.00–3.17 Å
b) Amm2, 354.5 Å³ per formula unit, energy above the lowest 8 meV/atom; a = 10.143 Å, b = 6.402 Å, c = 10.921 Å
   Na: 10 Mg at 3.10–3.19 Å, 2 Fe at 3.20 Å
   Mg: 8 to 12 Mg at 3.06–3.30 Å, 0 to 2 Fe at 3.02–3.22 Å, 0 to 2 Na at 3.10–3.19 Å
   Fe: 10 Mg at 3.02–3.22 Å, 2 Na at 3.20 Å